Relaxed crystal structure (computed, ±0.03 eV/atom)

### GdO
Space group F-43m (No. 216), 8 atoms in the conventional cell
Cell: a = 5.319 Å
Gd ×4 at 0.7500 0.7500 0.2500
O ×4 at 0.5000 0.5000 0.5000
Volume 37.6 Å³ per formula unit, formation energy -2.908 eV/atom